Crystal structures (calculated, from a machine-learned potential, ±3 kJ/mol per atom)

Li4V3P8O29
Space group P1 (No. 1), 88 atoms in the conventional cell
Cell: a = 9.536 Å, b = 9.579 Å, c = 14.038 Å, α = 89.34 °, β = 86.93 °, γ = 60.31 °
Li: neighbours 4 to 5 O at 1.81–2.25 Å
V: neighbours 6 O at 1.72–2.09 Å
P: neighbours 4 O at 1.45–1.65 Å
O: neighbours 1 to 2 P at 1.45–1.65 Å, 0 to 2 Li at 1.81–2.25 Å, 0 to 1 V at 1.72–2.09 Å
Volume 556.1 Å³ per formula unit, formation energy -10260 kJ/mol

Li4VP6O18
Space group P1 (No. 1), 29 atoms in the conventional cell
Cell: a = 7.084 Å, b = 7.288 Å, c = 7.751 Å, α = 115.63 °, β = 108.70 °, γ = 97.76 °
Li ×1; neighbours 5 O at 2.01–2.22 Å
Li ×1; neighbours 4 O at 2.00–2.05 Å
Li ×1; neighbours 5 O at 1.97–2.36 Å
Li ×1; neighbours 5 O at 2.00–2.45 Å
V ×1; neighbours 5 O at 2.08–2.20 Å
P ×1; neighbours 4 O at 1.47–1.60 Å
P ×1; neighbours 4 O at 1.47–1.60 Å
P ×1; neighbours 4 O at 1.48–1.61 Å
P ×1; neighbours 4 O at 1.48–1.61 Å
P ×1; neighbours 4 O at 1.47–1.62 Å
P ×1; neighbours 4 O at 1.47–1.61 Å
O ×1; neighbours 1 P at 1.49 Å, 1 V at 2.08 Å, 1 Li at 2.10 Å
O ×1; neighbours 1 P at 1.49 Å, 3 Li at 2.04–2.22 Å
O ×1; neighbours 2 P at 1.60 Å
O ×1; neighbours 1 P at 1.47 Å, 2 Li at 2.00 Å
O ×1; neighbours 1 P at 1.48 Å, 2 Li at 2.01–2.03 Å
O ×1; neighbours 2 P at 1.60 Å
O ×1; neighbours 1 P at 1.47 Å, 1 V at 2.09 Å
O ×1; neighbours 1 P at 1.49 Å, 1 Li at 2.08 Å, 1 V at 2.20 Å
O ×1; neighbours 2 P at 1.60 Å
O ×1; neighbours 2 P at 1.60–1.62 Å
O ×1; neighbours 1 P at 1.48 Å, 1 V at 2.09 Å, 1 Li at 2.45 Å
O ×1; neighbours 1 P at 1.47 Å, 1 Li at 2.08 Å
O ×1; neighbours 2 P at 1.61 Å
O ×1; neighbours 1 P at 1.48 Å, 2 Li at 1.98–2.05 Å
O ×1; neighbours 1 P at 1.47 Å, 2 Li at 1.97–2.04 Å
O ×1; neighbours 2 P at 1.60 Å
O ×1; neighbours 1 P at 1.51 Å, 2 Li at 2.14–2.36 Å, 1 V at 2.15 Å
O ×1; neighbours 1 P at 1.48 Å, 2 Li at 2.00–2.03 Å
Volume 323.7 Å³ per formula unit, formation energy -7003 kJ/mol